Crystal structures (calculated, ±0.05 eV/atom)

### GeO2
Space group P3_221 (No. 154), 9 atoms in the conventional cell
Cell: a = 4.958 Å, c = 5.635 Å
Ge ×3; neighbours 4 O at 1.73 Å
O ×6; neighbours 2 Ge at 1.73 Å
Volume 40.0 Å³ per formula unit, formation energy -1.943 eV/atom

### Ag2MgO4
Space group Pbcm (No. 57), 28 atoms in the conventional cell
Cell: a = 3.120 Å, b = 10.611 Å, c = 9.610 Å
Mg ×4; neighbours 6 O at 2.14–2.25 Å
Ag ×8; neighbours 5 O at 1.95–2.54 Å
O ×8; neighbours 2 Ag at 1.99–2.03 Å, 2 Mg at 2.23–2.25 Å
O ×4; neighbours 4 Ag at 1.95–2.54 Å
O ×4; neighbours 2 Ag at 2.00 Å, 2 Mg at 2.14–2.17 Å
Volume 79.5 Å³ per formula unit, formation energy -0.790 eV/atom

### DyOs2Si2
Space group I4/mmm (No. 139), 10 atoms in the conventional cell
Cell: a = 4.142 Å, c = 9.594 Å
Dy ×2; neighbours 8 Os at 3.17 Å, 10 Si at 3.17–3.57 Å, 4 Dy at 4.14 Å
Si ×4; neighbours 4 Os at 2.38 Å, 1 Si at 2.45 Å, 5 Dy at 3.17–3.57 Å
Os ×4; neighbours 4 Si at 2.38 Å, 4 Os at 2.93 Å, 4 Dy at 3.17 Å
Volume 82.3 Å³ per formula unit, formation energy -0.700 eV/atom

### LiCrVO4
Space group Imma (No. 74), 28 atoms in the conventional cell
Cell: a = 5.815 Å, b = 5.898 Å, c = 7.897 Å
Li ×4; neighbours 6 O at 2.00–2.07 Å
V ×4; neighbours 4 O at 1.75–1.87 Å
Cr ×4; neighbours 6 O at 1.98 Å
O ×8; neighbours 1 V at 1.75 Å, 1 Cr at 1.98 Å, 2 Li at 2.07 Å
O ×8; neighbours 1 V at 1.87 Å, 2 Cr at 1.99 Å, 1 Li at 2.00 Å
Volume 67.7 Å³ per formula unit, formation energy -2.390 eV/atom